Crystal structures of LiCoPO4F (calculated, ±5 kJ/mol)

1) P1, 95.8 Å³ per formula unit, energy above the lowest 460.0 kJ/mol; a = 5.821 Å, b = 5.867 Å, c = 6.239 Å, α = 66.1 °, β = 80.0 °, γ = 89.1 °
   Li: 0 to 1 F at 1.94 Å, 2 O at 1.96–2.10 Å
   Co: 3 O at 1.92–2.11 Å
   P: 3 O at 1.51–1.56 Å, 1 P at 2.22 Å
   O: 0 to 1 F at 1.45 Å, 0 to 1 P at 1.51–1.56 Å, 0 to 2 Li at 1.96–2.10 Å, 0 to 1 Co at 1.92–2.11 Å
   F: 1 O at 1.45 Å, 0 to 1 Li at 1.94 Å
2) Pc, 94.6 Å³ per formula unit, energy above the lowest 51.5 kJ/mol; a = 5.097 Å, b = 13.376 Å, c = 11.104 Å, β = 90.3 °
   Li: 1 to 2 F at 1.85–2.36 Å, 2 to 3 O at 1.82–2.36 Å
   Co: 4 O at 1.79–2.36 Å, 2 F at 1.94–2.08 Å
   P: 4 O at 1.47–1.57 Å
   O: 1 P at 1.47–1.57 Å, 0 to 2 Co at 1.79–2.36 Å, 0 to 2 Li at 1.82–2.36 Å
   F: 2 Co at 1.94–2.08 Å, 1 to 2 Li at 1.85–2.36 Å
3) P-1, 84.2 Å³ per formula unit, energy above the lowest 0.0 kJ/mol; a = 5.073 Å, b = 5.257 Å, c = 7.216 Å, α = 105.7 °, β = 109.5 °, γ = 98.7 °
   Li: 1 F at 1.86 Å, 4 O at 1.98–2.26 Å
   Co: 4 O at 1.86–2.05 Å, 2 F at 1.97 Å
   P: 4 O at 1.53–1.54 Å
   O: 1 P at 1.53–1.54 Å, 0 to 2 Li at 1.98–2.26 Å, 1 Co at 1.86–2.05 Å
   F: 1 Li at 1.86 Å, 2 Co at 1.97 Å
4) P1, 87.5 Å³ per formula unit, energy above the lowest 42.5 kJ/mol; a = 6.180 Å, b = 10.548 Å, c = 10.742 Å, α = 89.0 °, β = 90.0 °, γ = 90.0 °
   Li: 2 to 4 O at 1.81–2.38 Å, 1 to 2 F at 1.86–2.36 Å
   Co: 4 O at 1.80–2.13 Å, 2 F at 1.95–2.07 Å
   P: 4 O at 1.46–1.60 Å
   O: 1 P at 1.46–1.60 Å, 0 to 2 Co at 1.80–2.13 Å, 0 to 2 Li at 1.81–2.38 Å
   F: 0 to 2 Li at 1.86–2.36 Å, 2 Co at 1.95–2.07 Å

* * *

Mixtures of solids and their lowest-energy products at 0 K

CoF3 + TlF3: no products of lower energy found
CeTe2 + Tl2Te3 ⟶ CeTe3 + 2 TlTe   −0.15 ± 0.2 eV
AlN + SmN: no products of lower energy found
YN + In: no products of lower energy found
Ga2Se3 + Ce2Se3: no products of lower energy found
2 PuS2 + HfS2 ⟶ HfS3 + Pu2S3   −0.33 ± 0.2 eV

* * *

Crystal structures of Li4Co2OF7 (±9 kJ/mol)

A) Cc, 141.7 Å³ per formula unit, relative energy 0.0 kJ/mol; a = 10.143 Å, b = 5.924 Å, c = 10.075 Å, β = 110.6 °
   Li: 3 to 6 F at 1.88–2.08 Å, 0 to 1 O at 1.94–2.11 Å
   Co: 1 O at 1.73–1.96 Å, 5 F at 1.99–2.09 Å
   O: 2 Co at 1.73–1.96 Å, 2 Li at 1.94–2.11 Å
   F: 2 to 3 Li at 1.88–2.08 Å, 1 to 2 Co at 1.99–2.09 Å

B) P1, 141.8 Å³ per formula unit, relative energy 0.2 kJ/mol; a = 5.757 Å, b = 5.841 Å, c = 5.851 Å, α = 60.9 °, β = 60.7 °, γ = 60.9 °
   Li: 3 to 6 F at 1.88–2.08 Å, 0 to 1 O at 1.94–2.12 Å
   Co: 1 O at 1.73–1.96 Å, 5 F at 1.98–2.09 Å
   O: 2 Co at 1.73–1.96 Å, 2 Li at 1.94–2.12 Å
   F: 2 to 3 Li at 1.88–2.08 Å, 1 to 2 Co at 1.98–2.09 Å

C) Pc, 141.7 Å³ per formula unit, relative energy 0.1 kJ/mol; a = 5.759 Å, b = 5.923 Å, c = 10.074 Å, β = 124.4 °
   Li: 3 to 6 F at 1.88–2.08 Å, 0 to 1 O at 1.94–2.11 Å
   Co: 1 O at 1.73–1.96 Å, 5 F at 1.98–2.09 Å
   O: 2 Co at 1.73–1.96 Å, 2 Li at 1.94–2.11 Å
   F: 2 to 3 Li at 1.88–2.08 Å, 1 to 2 Co at 1.98–2.09 Å

* * *

Crystal structures of Co6O5F7 (±3 kcal/mol)

1) P1, 187.8 Å³ per formula unit, energy above the lowest 4.6 kcal/mol
   Co: 2 to 3 O at 1.76–2.01 Å, 3 to 4 F at 1.97–2.14 Å
   O: 3 Co at 1.76–2.01 Å
   F: 3 Co at 1.97–2.14 Å

2) Pm, 188.8 Å³ per formula unit, energy above the lowest 0.0 kcal/mol
   Co: 2 to 3 O at 1.78–1.95 Å, 3 to 4 F at 1.99–2.16 Å
   O: 3 Co at 1.78–1.95 Å
   F: 3 Co at 1.99–2.16 Å

3) P1, 189.2 Å³ per formula unit, energy above the lowest 7.3 kcal/mol
   Co: 2 to 4 O at 1.77–2.09 Å, 2 to 4 F at 1.96–2.10 Å
   O: 3 Co at 1.77–2.09 Å
   F: 3 Co at 1.96–2.10 Å

* * *

Crystal structures of Co3O4F2 (±6 kJ/mol)

a) P-1, 83.7 Å³ per formula unit, relative energy 8.6 kJ/mol; a = 4.384 Å, b = 5.259 Å, c = 7.297 Å, α = 86.3 °, β = 87.4 °, γ = 86.7 °
   Co: 3 to 5 O at 1.81–1.90 Å, 1 to 3 F at 1.83–2.03 Å
   O: 3 Co at 1.81–1.90 Å
   F: 3 Co at 1.83–2.03 Å

b) C2/m, 84.0 Å³ per formula unit, relative energy 5.3 kJ/mol; a = 6.411 Å, b = 5.979 Å, c = 8.769 Å, β = 90.4 °
   Co: 3 to 5 O at 1.82–1.89 Å, 1 to 3 F at 1.92–2.04 Å
   O: 3 Co at 1.82–1.89 Å
   F: 3 Co at 1.92–2.04 Å

c) C2/m, 82.9 Å³ per formula unit, relative energy 16.4 kJ/mol; a = 8.603 Å, b = 5.957 Å, c = 6.997 Å, β = 112.3 °
   Co: 0 to 3 F at 1.84–2.05 Å, 3 to 6 O at 1.81–1.91 Å
   O: 3 Co at 1.81–1.91 Å
   F: 3 Co at 1.84–2.05 Å

d) P-1, 84.0 Å³ per formula unit, relative energy 0.6 kJ/mol; a = 5.258 Å, b = 5.260 Å, c = 6.663 Å, α = 74.3 °, β = 75.0 °, γ = 75.2 °
   Co: 3 to 5 O at 1.81–1.90 Å, 1 to 3 F at 1.93–2.06 Å
   O: 3 Co at 1.81–1.90 Å
   F: 3 Co at 1.93–2.06 Å

e) P1, 83.7 Å³ per formula unit, relative energy 1.9 kJ/mol; a = 4.381 Å, b = 5.254 Å, c = 7.306 Å, α = 86.6 °, β = 87.4 °, γ = 86.7 °
   Co: 3 to 5 O at 1.81–1.92 Å, 1 to 3 F at 1.92–2.04 Å
   O: 3 Co at 1.81–1.92 Å
   F: 3 Co at 1.92–2.04 Å

f) Cm, 83.8 Å³ per formula unit, relative energy 0.0 kJ/mol; a = 8.699 Å, b = 5.982 Å, c = 7.027 Å, β = 113.6 °
   Co: 3 to 5 O at 1.79–1.94 Å, 1 to 3 F at 1.91–2.05 Å
   O: 3 Co at 1.79–1.94 Å
   F: 3 Co at 1.91–2.05 Å

* * *

Crystal structures of MgCo6O6F6 (±3 kcal/mol)

A) P1, 214.0 Å³ per formula unit, energy above the lowest 27.1 kcal/mol; a = 4.987 Å, b = 5.082 Å, c = 8.525 Å, α = 89.7 °, β = 89.7 °, γ = 82.2 °
   Mg: 3 F at 1.92–1.96 Å, 3 O at 2.13–2.16 Å
   Co: 3 O at 1.77–2.00 Å, 2 to 3 F at 1.95–2.42 Å
   O: 3 Co at 1.77–2.00 Å, 0 to 1 Mg at 2.13–2.16 Å
   F: 0 to 1 Mg at 1.92–1.96 Å, 2 to 3 Co at 1.95–2.42 Å
B) P1, 214.9 Å³ per formula unit, energy above the lowest 28.9 kcal/mol; a = 5.042 Å, b = 5.057 Å, c = 8.545 Å, α = 90.1 °, β = 90.3 °, γ = 99.4 °
   Mg: 3 F at 1.92–1.97 Å, 3 O at 1.92–2.39 Å
   Co: 3 O at 1.76–2.06 Å, 2 to 3 F at 1.92–2.22 Å
   O: 3 Co at 1.76–2.06 Å, 0 to 1 Mg at 1.92–2.39 Å
   F: 2 to 3 Co at 1.92–2.22 Å, 0 to 1 Mg at 1.92–1.97 Å
C) P1, 206.8 Å³ per formula unit, energy above the lowest 36.2 kcal/mol; a = 4.886 Å, b = 4.904 Å, c = 8.653 Å, α = 88.3 °, β = 88.4 °, γ = 86.7 °
   Mg: 3 F at 1.89–2.01 Å, 3 O at 1.97–2.09 Å
   Co: 3 O at 1.79–2.04 Å, 2 to 3 F at 1.97–2.39 Å
   O: 3 Co at 1.79–2.04 Å, 0 to 1 Mg at 1.97–2.09 Å
   F: 0 to 1 Mg at 1.89–2.01 Å, 2 to 3 Co at 1.97–2.39 Å
D) P2/m, 208.3 Å³ per formula unit, energy above the lowest 0.0 kcal/mol; a = 4.997 Å, b = 3.034 Å, c = 13.937 Å, β = 99.6 °
   Mg: 4 F at 1.98 Å, 2 O at 2.02 Å
   Co: 2 to 4 O at 1.81–2.01 Å, 1 to 4 F at 1.96–2.15 Å
   O: 3 Co at 1.81–2.01 Å, 0 to 1 Mg at 2.02 Å
   F: 1 to 3 Co at 1.96–2.15 Å, 0 to 2 Mg at 1.98 Å
E) Cm, 211.7 Å³ per formula unit, energy above the lowest 8.7 kcal/mol; a = 27.869 Å, b = 3.075 Å, c = 4.956 Å, β = 94.5 °
   Mg: 3 F at 1.93–2.01 Å, 3 O at 2.04 Å
   Co: 2 to 4 O at 1.74–2.03 Å, 1 to 4 F at 1.93–2.18 Å
   O: 2 to 3 Co at 1.74–2.03 Å, 0 to 2 Mg at 2.04 Å
   F: 1 to 3 Co at 1.93–2.18 Å, 0 to 2 Mg at 1.93–2.01 Å
F) P1, 217.6 Å³ per formula unit, energy above the lowest 33.7 kcal/mol; a = 5.106 Å, b = 5.169 Å, c = 8.422 Å, α = 82.6 °, β = 87.4 °, γ = 80.8 °
   Mg: 4 F at 1.90–2.18 Å, 2 O at 1.95–2.06 Å
   Co: 3 O at 1.76–2.13 Å, 2 to 3 F at 1.94–2.26 Å
   O: 3 Co at 1.76–2.13 Å, 0 to 1 Mg at 1.95–2.06 Å
   F: 2 to 3 Co at 1.94–2.26 Å, 0 to 1 Mg at 1.90–2.18 Å
G) P2/m, 209.0 Å³ per formula unit, energy above the lowest 7.9 kcal/mol; a = 5.058 Å, b = 2.952 Å, c = 14.083 Å, β = 96.1 °
   Mg: 4 F at 1.96 Å, 2 O at 2.03 Å
   Co: 2 to 4 O at 1.85–1.93 Å, 2 to 3 F at 1.94–2.20 Å
   O: 3 Co at 1.85–1.93 Å, 0 to 1 Mg at 2.03 Å
   F: 1 to 3 Co at 1.94–2.20 Å, 0 to 2 Mg at 1.96 Å
H) P1, 206.0 Å³ per formula unit, energy above the lowest 17.3 kcal/mol; a = 4.775 Å, b = 4.899 Å, c = 8.808 Å, α = 90.9 °, β = 90.2 °, γ = 91.3 °
   Mg: 3 F at 1.92–1.98 Å, 3 O at 2.00–2.16 Å
   Co: 3 O at 1.74–2.04 Å, 1 to 3 F at 1.95–2.22 Å
   O: 3 Co at 1.74–2.04 Å, 0 to 1 Mg at 2.00–2.16 Å
   F: 2 to 3 Co at 1.95–2.22 Å, 0 to 1 Mg at 1.92–1.98 Å

* * *

Crystal structures of MgCo2P2O8F2 (±10 kJ/mol)

1) P1, 167.3 Å³ per formula unit, relative energy 0.0 kJ/mol; a = 5.150 Å, b = 5.187 Å, c = 7.152 Å, α = 105.2 °, β = 106.8 °, γ = 102.6 °
   Mg: 1 F at 1.94 Å, 5 O at 2.11–2.25 Å
   Co: 4 O at 1.81–2.07 Å, 2 F at 1.90–2.02 Å
   P: 4 O at 1.51–1.56 Å
   O: 1 P at 1.51–1.56 Å, 1 Co at 1.81–2.07 Å, 0 to 1 Mg at 2.11–2.25 Å
   F: 0 to 1 Mg at 1.94 Å, 2 Co at 1.90–2.02 Å

2) P-1, 166.5 Å³ per formula unit, relative energy 3.3 kJ/mol; a = 4.991 Å, b = 5.314 Å, c = 7.117 Å, α = 109.7 °, β = 108.3 °, γ = 92.2 °
   Mg: 2 F at 1.95 Å, 4 O at 2.03–2.06 Å
   Co: 4 O at 1.86–2.01 Å, 2 F at 2.00–2.07 Å
   P: 4 O at 1.50–1.56 Å
   O: 1 P at 1.50–1.56 Å, 1 Co at 1.86–2.01 Å, 0 to 1 Mg at 2.03–2.06 Å
   F: 1 Mg at 1.95 Å, 2 Co at 2.00–2.07 Å

* * *

Mixtures of solids and their lowest-energy products at 0 K

2 CoF2 + Th -> 2 Co + ThF4   −184 ± 3 kcal/mol
MoSe2 + Cu: no products of lower energy found